## Relaxed crystal structures (computed, from a machine-learned potential, ±0.07 eV per atom)

Pu3Au
Space group Fm-3m (No. 225), 16 atoms in the conventional cell
Cell: a = 7.214 Å
Pu ×8 at 0.2500 0.7500 0.2500; neighbours 10 Pu at 3.12–3.61 Å, 4 Au at 3.12 Å
Pu ×4 at 0.0000 0.0000 0.0000; neighbours 8 Pu at 3.12 Å, 6 Au at 3.61 Å
Au ×4 at 0.0000 0.5000 0.0000; neighbours 14 Pu at 3.12–3.61 Å
Volume 93.8 Å³ per formula unit, formation energy -0.77 eV per formula unit
Same arrangement of atoms: Cu3As, MgCe3, Rb3Zr, Mg3Ti

Na10Ti4Sn4Si9S3O48
Space group P1 (No. 1), 234 atoms in the conventional cell
Cell: a = 8.755 Å, b = 15.178 Å, c = 22.156 Å, α = 90.34 °, β = 90.21 °, γ = 90.25 °
Na: neighbours 5 to 8 O at 2.23–3.01 Å
Ti: neighbours 6 O at 1.79–2.36 Å
Si: neighbours 4 O at 1.58–1.65 Å
Sn: neighbours 6 O at 1.92–2.29 Å
S: neighbours 4 O at 1.44–1.50 Å
O: neighbours 0 to 1 S at 1.44–1.50 Å, 0 to 1 Sn at 1.92–2.29 Å, 0 to 3 Na at 2.23–3.01 Å, 0 to 1 Ti at 1.79–2.36 Å, 0 to 1 Si at 1.58–1.65 Å
Volume 981.3 Å³ per formula unit, formation energy -199.58 eV per formula unit

FeCoSn2
Space group P2/m (No. 10), 12 atoms in the conventional cell
Cell: a = 5.180 Å, b = 4.323 Å, c = 9.237 Å, β = 90.85 °
Fe ×1 at 0.0000 0.0000 0.0000; neighbours 2 Fe at 2.59 Å, 6 Sn at 2.65–2.66 Å, 2 Co at 2.65 Å
Fe ×1 at 0.0000 0.0000 0.5000; neighbours 4 Co at 2.58 Å, 6 Sn at 2.65–2.69 Å
Fe ×1 at 0.5000 0.0000 0.0000; neighbours 2 Fe at 2.59 Å, 6 Sn at 2.64 Å, 2 Co at 2.68 Å
Co ×2 at 0.2357 0.0000 0.7478; neighbours 6 Sn at 2.58–2.65 Å, 3 Fe at 2.58–2.68 Å, 1 Co at 2.68 Å
Co ×1 at 0.5000 0.0000 0.5000; neighbours 2 Fe at 2.59 Å, 6 Sn at 2.60–2.64 Å, 2 Co at 2.68 Å
Sn ×2 at 0.2543 0.5000 0.5856; neighbours 4 Co at 2.63 Å, 2 Fe at 2.65 Å, 3 Sn at 3.02–3.05 Å
Sn ×2 at 0.7520 0.5000 0.0871; neighbours 4 Fe at 2.64 Å, 2 Co at 2.65 Å, 3 Sn at 3.02–3.05 Å
Sn ×2 at 0.2615 0.0000 0.2502; neighbours 3 Co at 2.58–2.60 Å, 3 Fe at 2.64–2.69 Å
Volume 68.9 Å³ per formula unit, formation energy -0.23 eV per formula unit

Cr2WAl
Space group Immm (No. 71), 8 atoms in the conventional cell
Cell: a = 3.080 Å, b = 4.256 Å, c = 8.301 Å
Al ×2 at 0.5000 0.5000 0.5000; neighbours 4 W at 2.63 Å, 8 Cr at 2.65–2.92 Å
Cr ×4 at 0.5000 0.0000 0.7405; neighbours 4 W at 2.52–3.03 Å, 6 Cr at 2.63–3.08 Å, 4 Al at 2.65–2.92 Å
W ×2 at 0.5000 0.5000 0.0000; neighbours 8 Cr at 2.52–3.03 Å, 4 Al at 2.63 Å, 2 W at 3.08 Å
Volume 54.4 Å³ per formula unit, formation energy 0.33 eV per formula unit

KSrB5O9
Space group P2_1/c (No. 14), 64 atoms in the conventional cell
Cell: a = 6.646 Å, b = 7.894 Å, c = 14.175 Å, β = 93.11 °
K ×4 at 0.9988 0.6515 0.1009; neighbours 9 O at 2.63–3.25 Å
Sr ×4 at 0.5789 0.4826 0.2614; neighbours 8 O at 2.52–3.04 Å
B ×4 at 0.4383 0.7119 0.0623; neighbours 3 O at 1.33–1.41 Å
B ×4 at 0.8816 0.0018 0.1926; neighbours 3 O at 1.36–1.37 Å
B ×4 at 0.9641 0.7807 0.3276; neighbours 4 O at 1.44–1.50 Å
B ×4 at 0.3090 0.7793 0.8969; neighbours 4 O at 1.44–1.51 Å
B ×4 at 0.3306 0.1964 0.5642; neighbours 3 O at 1.35–1.37 Å
O ×4 at 0.0553 0.4044 0.6955; neighbours 2 B at 1.37–1.50 Å, 1 Sr at 2.63 Å, 1 K at 2.96 Å
O ×4 at 0.5929 0.3016 0.8459; neighbours 1 B at 1.33 Å, 2 Sr at 2.52–2.54 Å, 1 K at 2.80 Å
O ×4 at 0.5198 0.7624 0.3696; neighbours 2 B at 1.37–1.51 Å, 2 Sr at 2.60–2.73 Å
O ×4 at 0.2812 0.5443 0.3653; neighbours 2 B at 1.36–1.47 Å, 1 Sr at 2.58 Å
O ×4 at 0.3729 0.3304 0.9715; neighbours 2 B at 1.37–1.41 Å, 1 K at 2.63 Å
O ×4 at 0.2908 0.7654 0.9975; neighbours 2 B at 1.37–1.44 Å, 1 K at 2.65 Å
O ×4 at 0.8639 0.8212 0.4148; neighbours 2 B at 1.35–1.47 Å, 2 K at 2.75–2.78 Å
O ×4 at 0.1728 0.8306 0.3406; neighbours 2 B at 1.44–1.46 Å, 1 Sr at 2.55 Å, 1 K at 2.92 Å
O ×4 at 0.8565 0.8630 0.2471; neighbours 2 B at 1.36–1.47 Å, 2 K at 2.86–3.25 Å, 1 Sr at 3.04 Å
Volume 185.7 Å³ per formula unit, formation energy -45.92 eV per formula unit

Na2ZnU2H8C12O28
Space group P-1 (No. 2), 53 atoms in the conventional cell
Cell: a = 6.412 Å, b = 7.802 Å, c = 12.745 Å, α = 76.07 °, β = 85.16 °, γ = 68.50 °
Na ×2 at 0.7512 0.8337 0.7877; neighbours 6 O at 2.30–2.91 Å
U ×2 at 0.7643 0.3364 0.8026; neighbours 10 O at 2.37–2.50 Å
Zn ×1 at 0.5000 0.0000 0.5000; neighbours 6 O at 2.06–2.16 Å
H ×2 at 0.9192 0.8512 0.5769; neighbours 1 O at 0.98 Å
H ×2 at 0.8177 0.0558 0.5990; neighbours 1 O at 0.98 Å
H ×2 at 0.7544 0.9886 0.3179; neighbours 1 O at 0.98 Å
H ×2 at 0.6596 0.1994 0.3285; neighbours 1 O at 0.97 Å
C ×2 at 0.3109 0.2452 0.7724; neighbours 2 O at 1.25 Å, 1 C at 1.53 Å
C ×2 at 0.2178 0.4527 0.7789; neighbours 2 O at 1.25 Å, 1 C at 1.53 Å
C ×2 at 0.8056 0.3895 0.5404; neighbours 2 O at 1.22–1.28 Å, 1 C at 1.54 Å
C ×2 at 0.6966 0.5927 0.5576; neighbours 2 O at 1.24–1.26 Å, 1 C at 1.54 Å
C ×2 at 0.5251 0.5915 0.9788; neighbours 2 O at 1.25 Å, 1 C at 1.54 Å
C ×2 at 0.9737 0.9302 0.9746; neighbours 2 O at 1.24 Å, 1 C at 1.54 Å
O ×2 at 0.1688 0.1712 0.7681; neighbours 1 C at 1.26 Å, 1 U at 2.49 Å
O ×2 at 0.0101 0.5242 0.7884; neighbours 1 C at 1.25 Å, 1 Na at 2.38 Å, 1 U at 2.49 Å
O ×2 at 0.3573 0.5316 0.7740; neighbours 1 C at 1.25 Å, 1 U at 2.50 Å
O ×2 at 0.5190 0.1668 0.7714; neighbours 1 C at 1.25 Å, 1 Na at 2.44 Å, 1 U at 2.50 Å
O ×2 at 0.8259 0.2641 0.6289; neighbours 1 C at 1.28 Å, 1 U at 2.38 Å
O ×2 at 0.6798 0.6027 0.6555; neighbours 1 C at 1.26 Å, 1 U at 2.37 Å, 1 Na at 2.91 Å
O ×2 at 0.6336 0.7278 0.4782; neighbours 1 C at 1.24 Å, 1 Zn at 2.06 Å
O ×2 at 0.8631 0.3610 0.4502; neighbours 1 C at 1.22 Å
O ×2 at 0.6320 0.6016 0.8919; neighbours 1 C at 1.25 Å, 1 Na at 2.30 Å, 1 U at 2.45 Å
O ×2 at 0.4567 0.7144 0.0332; neighbours 1 C at 1.25 Å, 1 U at 2.46 Å
O ×2 at 0.8906 0.9951 0.8811; neighbours 1 C at 1.26 Å, 1 Na at 2.35 Å, 1 U at 2.45 Å
O ×2 at 0.0167 0.7657 0.0292; neighbours 1 C at 1.24 Å, 1 U at 2.46 Å
O ×2 at 0.7839 0.9427 0.6006; neighbours 2 H at 0.98 Å, 1 Zn at 2.16 Å, 1 Na at 2.35 Å
O ×2 at 0.7035 0.0697 0.3694; neighbours 2 H at 0.97 Å, 1 Zn at 2.12 Å
Volume 575.7 Å³ per formula unit, formation energy -84.82 eV per formula unit